Mixtures of solids and their lowest-energy products at 0 K (computed, machine-learned potential)

H2O + Fe: no products of lower energy found
La2S3 + Ga: no products of lower energy found
TaF5 + MnF2: no products of lower energy found